Crystal structures (calculated, ±0.05 eV per atom)

ZnBiAsO5
Space group P2_12_12_1 (No. 19), 32 atoms in the conventional cell
Cell: a = 6.867 Å, b = 8.208 Å, c = 8.256 Å
Zn ×4; neighbours 4 O at 1.92–2.03 Å
Bi ×4; neighbours 5 O at 2.10–2.52 Å
As ×4; neighbours 4 O at 1.67 Å
O ×4; neighbours 1 As at 1.68 Å, 1 Bi at 2.22 Å
O ×4; neighbours 1 As at 1.68 Å, 1 Zn at 2.03 Å, 1 Bi at 2.41 Å
O ×4; neighbours 1 As at 1.68 Å, 1 Bi at 2.26 Å
O ×4; neighbours 1 As at 1.67 Å, 1 Zn at 1.99 Å, 1 Bi at 2.52 Å
O ×4; neighbours 2 Zn at 1.92–1.95 Å, 1 Bi at 2.10 Å
Volume 116.3 Å³ per formula unit, formation energy -12.01 eV per formula unit

Pd6BiAs
Space group R-3m (No. 166), 24 atoms in the conventional cell
Cell: a = 4.473 Å, c = 21.700 Å
Bi ×3; neighbours 14 Pd at 2.82–3.08 Å
As ×3; neighbours 8 Pd at 2.49–2.69 Å
Pd ×6; neighbours 10 Pd at 2.68–3.12 Å, 3 As at 2.69 Å, 1 Bi at 2.88 Å
Pd ×6; neighbours 1 As at 2.49 Å, 10 Pd at 2.64–3.43 Å, 3 Bi at 2.82 Å
Pd ×6; neighbours 8 Pd at 2.64–2.85 Å, 3 Bi at 3.08 Å
Volume 125.3 Å³ per formula unit, formation energy -2.10 eV per formula unit
Same arrangement of atoms: Pd6TlAs

Sr3BiAs
Space group Pm (No. 6), 5 atoms in the conventional cell
Cell: a = 5.849 Å, b = 5.807 Å, c = 5.922 Å, β = 91.24 °
Sr ×1; neighbours 2 As at 2.92–2.96 Å, 2 Bi at 3.72 Å, 8 Sr at 3.81–4.42 Å
Sr ×1; neighbours 2 As at 2.92 Å, 2 Bi at 3.60–3.79 Å, 8 Sr at 3.97–4.35 Å
Sr ×1; neighbours 2 As at 2.91–3.03 Å, 8 Sr at 3.81–4.42 Å, 2 Bi at 3.84 Å
Bi ×1; neighbours 6 Sr at 3.60–3.84 Å
As ×1; neighbours 6 Sr at 2.91–3.03 Å
Volume 201.1 Å³ per formula unit, formation energy -5.07 eV per formula unit

Sr3BiAs
Space group Imm2 (No. 44), 10 atoms in the conventional cell
Cell: a = 4.742 Å, b = 6.162 Å, c = 15.012 Å
Sr ×2; neighbours 2 As at 3.18 Å, 2 Bi at 3.31 Å, 11 Sr at 4.08–4.82 Å
Sr ×2; neighbours 2 As at 3.10 Å, 2 Bi at 3.27 Å, 7 Sr at 4.08–4.74 Å
Sr ×2; neighbours 2 As at 3.16 Å, 2 Bi at 3.33 Å, 8 Sr at 4.08–4.82 Å
Bi ×2; neighbours 6 Sr at 3.27–3.33 Å
As ×2; neighbours 6 Sr at 3.10–3.18 Å
Volume 219.3 Å³ per formula unit, formation energy -5.13 eV per formula unit